# Crystal structures (computed, from a machine-learned potential, ±0.03 eV per atom)

### KSi2O4
Space group P1 (No. 1), 14 atoms in the conventional cell
Cell: a = 5.018 Å, b = 5.020 Å, c = 9.517 Å, α = 89.63 °, β = 89.96 °, γ = 60.05 °
K ×1 at 0.0037 0.9922 0.7052; neighbours 6 O at 2.89–3.13 Å
K ×1 at 0.9997 1.0000 0.2394; neighbours 12 O at 2.78–3.54 Å
Si ×1 at 0.6649 0.6709 0.9681; neighbours 4 O at 1.55–1.66 Å
Si ×1 at 0.3342 0.3307 0.4357; neighbours 4 O at 1.61–1.65 Å
Si ×1 at 0.6677 0.6643 0.4062; neighbours 3 O at 1.71 Å
Si ×1 at 0.3327 0.3354 0.0904; neighbours 4 O at 1.61–1.63 Å
O ×1 at 0.6621 0.6759 0.8056; neighbours 1 Si at 1.55 Å, 3 K at 3.01–3.13 Å
O ×1 at 0.3330 0.3342 0.2618; neighbours 2 Si at 1.63–1.65 Å, 3 K at 2.90 Å
O ×1 at 0.0005 0.5922 0.4894; neighbours 2 Si at 1.61–1.72 Å, 2 K at 2.89–3.13 Å
O ×1 at 0.5972 0.4016 0.4893; neighbours 2 Si at 1.61–1.72 Å, 2 K at 2.89–3.13 Å
O ×1 at 0.9971 0.5977 0.0395; neighbours 2 Si at 1.61–1.66 Å, 2 K at 2.79–3.54 Å
O ×1 at 0.4060 0.9955 0.4887; neighbours 2 Si at 1.61–1.71 Å, 2 K at 2.89–3.12 Å
O ×1 at 0.5946 0.4096 0.0398; neighbours 2 Si at 1.61–1.66 Å, 2 K at 2.78–3.54 Å
O ×1 at 0.4066 0.9999 0.0409; neighbours 2 Si at 1.61–1.66 Å, 2 K at 2.78–3.53 Å
Volume 103.9 Å³ per formula unit, formation energy −19.22 eV per formula unit

---

### AgMnF3
Space group R3 (No. 146), 15 atoms in the conventional cell
Cell: a = 5.565 Å, c = 7.699 Å
Mn ×3 at 0.6667 0.3333 0.7380; neighbours 6 F at 2.08–2.11 Å
Ag ×3 at 0.3333 0.6667 0.5190; neighbours 6 F at 2.43–2.64 Å
F ×9 at 0.5763 0.0084 0.9144; neighbours 2 Mn at 2.08–2.11 Å, 2 Ag at 2.43–2.64 Å
Volume 68.8 Å³ per formula unit, formation energy −10.95 eV per formula unit
Same arrangement of atoms: TlGaO3